# Relaxed crystal structures (computed, ±5 kJ/mol per atom)

### Tb2ZnSn3
Space group I4mm (No. 107), 12 atoms in the conventional cell
Cell: a = 3.389 Å, c = 26.022 Å
Tb ×2 at 0.0000 0.0000 0.9563; neighbours 8 Sn at 3.23–3.30 Å, 9 Tb at 3.39–4.79 Å, 1 Zn at 3.88 Å
Tb ×2 at 0.5000 0.5000 0.6236; neighbours 8 Sn at 3.24 Å, 9 Tb at 3.39–4.79 Å
Zn ×2 at 0.0000 0.0000 0.8074; neighbours 5 Sn at 2.59–2.89 Å, 1 Tb at 3.88 Å
Sn ×2 at 0.5000 0.5000 0.0397; neighbours 8 Tb at 3.23 Å, 4 Sn at 3.39 Å
Sn ×2 at 0.0000 0.0000 0.7079; neighbours 1 Zn at 2.59 Å, 4 Tb at 3.25 Å, 4 Sn at 3.39 Å
Sn ×2 at 0.5000 0.5000 0.8692; neighbours 4 Zn at 2.89 Å, 4 Tb at 3.30 Å, 4 Sn at 3.39 Å
Volume 149.4 Å³ per formula unit, formation energy -270 kJ/mol

---

### NdCu5Sn
Space group Pnma (No. 62), 28 atoms in the conventional cell
Cell: a = 8.264 Å, b = 5.016 Å, c = 10.541 Å
Nd ×4 at 0.7548 0.7500 0.5587; neighbours 15 Cu at 2.89–3.36 Å, 4 Sn at 3.29–3.39 Å, 4 Nd at 4.92–5.02 Å
Cu ×4 at 0.8201 0.7500 0.2440; neighbours 7 Cu at 2.49–2.60 Å, 2 Sn at 2.80 Å, 3 Nd at 3.24–3.36 Å
Cu ×8 at 0.5708 0.4994 0.3108; neighbours 7 Cu at 2.49–2.55 Å, 2 Sn at 2.75–2.78 Å, 3 Nd at 3.27 Å
Cu ×4 at 0.9182 0.7500 0.0163; neighbours 8 Cu at 2.50–3.07 Å, 1 Sn at 2.84 Å, 3 Nd at 2.89–2.92 Å
Cu ×4 at 0.5625 0.7500 0.1018; neighbours 5 Cu at 2.54–3.07 Å, 3 Sn at 2.64–3.04 Å, 3 Nd at 2.96–3.05 Å
Sn ×4 at 0.6389 0.7500 0.8586; neighbours 10 Cu at 2.64–3.04 Å, 4 Nd at 3.29–3.39 Å
Volume 109.2 Å³ per formula unit, formation energy -211 kJ/mol

---

### Mg6SnNbO8
Space group P1 (No. 1), 16 atoms in the conventional cell
Cell: a = 4.135 Å, b = 4.147 Å, c = 11.029 Å, α = 98.34 °, β = 92.46 °, γ = 90.08 °
Mg ×1 at 0.4504 0.4006 0.0772; neighbours 5 O at 2.01–2.25 Å
Mg ×1 at 0.5179 0.5365 0.4833; neighbours 6 O at 2.07–2.18 Å
Mg ×1 at 0.9890 0.4470 0.2631; neighbours 6 O at 1.99–2.40 Å
Mg ×1 at 0.0439 0.6197 0.7004; neighbours 5 O at 2.08–2.37 Å
Mg ×1 at 0.4966 0.9547 0.2635; neighbours 6 O at 1.99–2.35 Å
Mg ×1 at 0.5446 0.1278 0.7171; neighbours 4 O at 2.10–2.14 Å
Nb ×1 at 0.0193 0.0362 0.4844; neighbours 6 O at 2.06–2.11 Å
Sn ×1 at 0.8596 0.9299 0.9561; neighbours 2 O at 2.10 Å
O ×1 at 0.9998 0.9600 0.2959; neighbours 1 Nb at 2.06 Å, 4 Mg at 2.10 Å
O ×1 at 0.0424 0.1128 0.6779; neighbours 4 Mg at 2.08–2.12 Å, 1 Nb at 2.11 Å
O ×1 at 0.4925 0.4609 0.2830; neighbours 6 Mg at 2.07–2.25 Å
O ×1 at 0.5388 0.6082 0.6731; neighbours 5 Mg at 2.07–2.14 Å
O ×1 at 0.9683 0.3517 0.0812; neighbours 3 Mg at 1.99–2.15 Å, 1 Sn at 2.10 Å
O ×1 at 0.0179 0.5356 0.4831; neighbours 4 Mg at 2.07–2.40 Å, 2 Nb at 2.07 Å
O ×1 at 0.5002 0.8838 0.0812; neighbours 3 Mg at 1.99–2.16 Å, 1 Sn at 2.10 Å
O ×1 at 0.5189 0.0349 0.4795; neighbours 2 Nb at 2.07 Å, 3 Mg at 2.07–2.35 Å
Volume 186.9 Å³ per formula unit, formation energy -3857 kJ/mol

---

### SiO2
Space group C222 (No. 21), 96 atoms in the conventional cell
Cell: a = 16.369 Å, b = 20.079 Å, c = 4.997 Å
Si ×8 at 0.6859 0.9242 0.9419; neighbours 4 O at 1.60 Å
Si ×8 at 0.1881 0.1887 0.9294; neighbours 4 O at 1.60 Å
Si ×8 at 0.9084 0.7785 0.4308; neighbours 4 O at 1.60 Å
Si ×8 at 0.0922 0.3797 0.4382; neighbours 4 O at 1.60 Å
O ×4 at 0.2899 0.0000 0.0000; neighbours 2 Si at 1.60 Å
O ×8 at 0.3452 0.9163 0.3620; neighbours 2 Si at 1.61 Å
O ×4 at 0.0000 0.1994 0.5000; neighbours 2 Si at 1.60 Å
O ×8 at 0.1551 0.1849 0.6272; neighbours 2 Si at 1.61 Å
O ×8 at 0.6128 0.0993 0.8642; neighbours 2 Si at 1.60 Å
O ×8 at 0.7657 0.8797 0.9961; neighbours 2 Si at 1.60 Å
O ×4 at 0.0000 0.5982 0.5000; neighbours 2 Si at 1.60 Å
O ×8 at 0.8985 0.3005 0.5282; neighbours 2 Si at 1.61 Å
O ×8 at 0.1121 0.1998 0.1286; neighbours 2 Si at 1.61 Å
O ×4 at 0.2500 0.2500 0.9648; neighbours 2 Si at 1.60 Å
Volume 51.3 Å³ per formula unit, formation energy -916 kJ/mol

---

### LuOs2
Space group P6_3/mmc (No. 194), 12 atoms in the conventional cell
Cell: a = 5.243 Å, c = 8.657 Å
Lu ×4 at 0.3333 0.6667 0.4343; neighbours 12 Os at 3.07–3.10 Å, 4 Lu at 3.19–3.23 Å
Os ×6 at 0.1723 0.3445 0.7500; neighbours 6 Os at 2.53–2.71 Å, 6 Lu at 3.07–3.10 Å
Os ×2 at 0.0000 0.0000 0.0000; neighbours 6 Os at 2.67 Å, 6 Lu at 3.08 Å
Volume 51.5 Å³ per formula unit, formation energy -101 kJ/mol
Same arrangement of atoms: LuRu2, EuRe2, Mg2Tb, NbNi2

---

### LuO2
Space group P2_1/m (No. 11), 6 atoms in the conventional cell
Cell: a = 4.131 Å, b = 3.514 Å, c = 6.065 Å, β = 108.75 °
Lu ×2 at 0.1662 0.2500 0.3187; neighbours 7 O at 2.19–2.41 Å
O ×2 at 0.8122 0.2500 0.9471; neighbours 3 Lu at 2.26–2.41 Å
O ×2 at 0.7297 0.2500 0.4491; neighbours 4 Lu at 2.19–2.21 Å
Volume 41.7 Å³ per formula unit, formation energy -845 kJ/mol

---

### Ag7S2I2
Space group P-1 (No. 2), 11 atoms in the conventional cell
Cell: a = 4.027 Å, b = 4.218 Å, c = 15.719 Å, α = 85.79 °, β = 87.70 °, γ = 69.80 °
Ag ×2 at 0.6963 0.1797 0.9542; neighbours 4 I at 2.88–3.62 Å
Ag ×2 at 0.3790 0.9599 0.7323; neighbours 2 S at 2.50–3.05 Å, 3 I at 2.78–3.37 Å
Ag ×1 at 0.5000 0.0000 0.5000; neighbours 2 S at 2.42 Å
Ag ×2 at 0.8982 0.4166 0.3937; neighbours 3 S at 2.47–2.65 Å
S ×2 at 0.2780 0.8207 0.3785; neighbours 6 Ag at 2.42–3.05 Å
I ×2 at 0.8809 0.4440 0.1556; neighbours 7 Ag at 2.78–3.62 Å
Volume 249.9 Å³ per formula unit, formation energy -25 kJ/mol

---

### Rb2NiAuF6
Space group I4/mmm (No. 139), 20 atoms in the conventional cell
Cell: a = 5.820 Å, c = 9.174 Å
Rb ×4 at 0.5000 0.0000 0.7500; neighbours 12 F at 2.93–3.08 Å
Ni ×2 at 0.0000 0.0000 0.0000; neighbours 6 F at 1.94–2.02 Å
Au ×2 at 0.5000 0.5000 0.0000; neighbours 4 F at 2.09 Å
F ×8 at 0.7456 0.2544 0.5000; neighbours 1 Ni at 2.02 Å, 1 Au at 2.09 Å, 4 Rb at 3.08 Å
F ×4 at 0.5000 0.5000 0.7115; neighbours 1 Ni at 1.94 Å, 4 Rb at 2.93 Å
Volume 155.4 Å³ per formula unit, formation energy -2077 kJ/mol
Same arrangement of atoms: Rb2CoAuF6